Crystal structure (computed, from a machine-learned potential, ±0.03 eV/atom)

### Li3Mn5OF11
Space group P1 (No. 1), 20 atoms in the conventional cell
Cell: a = 5.246 Å, b = 5.616 Å, c = 9.181 Å, α = 73.94 °, β = 89.37 °, γ = 62.81 °
Li ×1 at 0.4843 0.0339 0.5013
Li ×1 at 0.2282 0.5222 0.7429
Li ×1 at 0.6969 0.5911 0.2224
Mn ×1 at 0.5533 0.8694 0.8505
Mn ×1 at 0.0155 0.0103 0.9999
Mn ×1 at 0.0502 0.9077 0.3608
Mn ×1 at 0.7886 0.4047 0.5895
Mn ×1 at 0.3284 0.4010 0.1062
O ×1 at 0.4364 0.7137 0.0465
F ×1 at 0.5557 0.1830 0.6492
F ×1 at 0.4786 0.6937 0.6923
F ×1 at 0.9751 0.7199 0.2062
F ×1 at 0.5663 0.1938 0.9493
F ×1 at 0.0786 0.1908 0.4603
F ×1 at 0.0486 0.2188 0.1527
F ×1 at 0.0023 0.6891 0.8922
F ×1 at 0.9535 0.6990 0.5580
F ×1 at 0.5979 0.1871 0.3151
F ×1 at 0.0863 0.2225 0.7908
F ×1 at 0.5007 0.6976 0.3891
Volume 229.1 Å³ per formula unit, formation energy -2.903 eV/atom

---

Crystal structures (±0.05 eV/atom)

MgCe2
Space group Cmcm (No. 63), 12 atoms in the conventional cell
Cell: a = 3.761 Å, b = 17.487 Å, c = 5.636 Å
Ce ×4 at 0.5000 0.9120 0.2500; neighbours 6 Mg at 3.34–3.40 Å, 8 Ce at 3.70–4.17 Å
Ce ×4 at 0.0000 0.7298 0.2500; neighbours 2 Mg at 3.37 Å, 10 Ce at 3.46–3.76 Å
Mg ×4 at 0.5000 0.5697 0.2500; neighbours 8 Ce at 3.34–3.40 Å
Volume 92.7 Å³ per formula unit, formation energy -0.050 eV/atom

---

Ag4CdGe2S7
Space group Cc (No. 9), 56 atoms in the conventional cell
Cell: a = 17.441 Å, b = 6.769 Å, c = 10.537 Å, β = 93.55 °
Cd ×4 at 0.8488 0.8318 0.2867; neighbours 4 S at 2.51–2.55 Å
Ag ×4 at 0.5017 0.3292 0.9979; neighbours 4 S at 2.49–2.61 Å
Ag ×4 at 0.5571 0.1888 0.3800; neighbours 4 S at 2.53–2.55 Å
Ag ×4 at 0.7084 0.2061 0.0993; neighbours 4 S at 2.46–2.63 Å
Ag ×4 at 0.7764 0.3869 0.4563; neighbours 4 S at 2.52–2.70 Å
Ge ×4 at 0.9276 0.3285 0.1696; neighbours 4 S at 2.20–2.27 Å
Ge ×4 at 0.6387 0.6817 0.2434; neighbours 4 S at 2.17–2.33 Å
S ×4 at 0.5322 0.3276 0.5991; neighbours 2 Ge at 2.27–2.33 Å, 2 Ag at 2.55–2.60 Å
S ×4 at 0.6666 0.3758 0.2894; neighbours 1 Ge at 2.18 Å, 3 Ag at 2.46–2.53 Å
S ×4 at 0.7301 0.8255 0.1392; neighbours 1 Ge at 2.22 Å, 1 Cd at 2.51 Å, 2 Ag at 2.57–2.63 Å
S ×4 at 0.8379 0.2854 0.0152; neighbours 1 Ge at 2.21 Å, 2 Ag at 2.52 Å, 1 Cd at 2.55 Å
S ×4 at 0.8862 0.1867 0.3409; neighbours 1 Ge at 2.20 Å, 2 Ag at 2.53–2.70 Å, 1 Cd at 2.54 Å
S ×4 at 0.9575 0.3571 0.6971; neighbours 1 Ge at 2.21 Å, 1 Cd at 2.52 Å, 2 Ag at 2.53–2.61 Å
S ×4 at 0.6132 0.8452 0.4126; neighbours 1 Ge at 2.17 Å, 3 Ag at 2.49–2.54 Å
Volume 310.4 Å³ per formula unit, formation energy -0.392 eV/atom

---

KMg14BiO16
Space group Pmmm (No. 47), 32 atoms in the conventional cell
Cell: a = 4.395 Å, b = 8.601 Å, c = 8.789 Å
K ×1 at 0.5000 0.5000 0.5000; neighbours 6 O at 2.20–2.38 Å
Mg ×1 at 0.5000 0.0000 0.5000; neighbours 6 O at 1.92–2.22 Å
Mg ×1 at 0.5000 0.0000 0.0000; neighbours 6 O at 1.98–2.20 Å
Mg ×2 at 0.0000 0.5000 0.7323; neighbours 6 O at 2.04–2.35 Å
Mg ×2 at 0.0000 0.0000 0.7465; neighbours 6 O at 2.15–2.23 Å
Mg ×2 at 0.0000 0.7542 0.5000; neighbours 6 O at 2.11–2.21 Å
Mg ×2 at 0.0000 0.7642 0.0000; neighbours 6 O at 2.03–2.27 Å
Mg ×4 at 0.5000 0.7594 0.7401; neighbours 6 O at 2.07–2.29 Å
Bi ×1 at 0.5000 0.5000 0.0000; neighbours 6 O at 2.17–2.32 Å
O ×2 at 0.5000 0.7764 0.5000; neighbours 5 Mg at 1.92–2.21 Å, 1 K at 2.38 Å
O ×2 at 0.5000 0.7695 0.0000; neighbours 5 Mg at 1.98–2.29 Å, 1 Bi at 2.32 Å
O ×4 at 0.0000 0.7503 0.7510; neighbours 6 Mg at 2.15–2.21 Å
O ×1 at 0.0000 0.5000 0.5000; neighbours 4 Mg at 2.04–2.19 Å, 2 K at 2.20 Å
O ×1 at 0.0000 0.5000 0.0000; neighbours 2 Bi at 2.20 Å, 4 Mg at 2.27–2.35 Å
O ×1 at 0.0000 0.0000 0.5000; neighbours 6 Mg at 2.11–2.20 Å
O ×1 at 0.0000 0.0000 0.0000; neighbours 6 Mg at 2.03–2.23 Å
O ×2 at 0.5000 0.5000 0.7537; neighbours 1 Bi at 2.17 Å, 4 Mg at 2.21–2.23 Å, 1 K at 2.23 Å
O ×2 at 0.5000 0.0000 0.7528; neighbours 6 Mg at 2.07–2.22 Å
Volume 332.2 Å³ per formula unit, formation energy -2.678 eV/atom